## Lowest-energy products of mixtures of solids, 0 K (calculated, machine-learned potential)

ZrBr4 + CuBr2: no products of lower energy found

HgTe + BeTe: no products of lower energy found

Gd2O3 + Sb2O5 → 2 GdSbO4
Formation energies (eV): Gd2O3 -19.061; Sb2O5 -10.552; GdSbO4 -16.067.
ΔE = 2×(-16.067) − 1×(-19.061) − 1×(-10.552) ≈ -2.52 ± 0.2 eV

6 HBr + 2 Tb → 3 H2 + 2 TbBr3
Formation energies (eV): HBr -0.579; Tb 0.000; H2 0.000; TbBr3 -8.102.
ΔE = 3×(0.000) + 2×(-8.102) − 6×(-0.579) − 2×(0.000) ≈ -12.73 ± 0.7 eV

CrO3 + 2 Pm → Cr + Pm2O3
Formation energies (eV): CrO3 -6.08; Pm 0.00; Cr 0.00; Pm2O3 -19.01.
ΔE = 1×(0.00) + 1×(-19.01) − 1×(-6.08) − 2×(0.00) = -12.93 ± 0.12 eV

SbI3 + Ho → Sb + HoI3
Formation energies (eV): SbI3 -1.31; Ho 0.00; Sb 0.00; HoI3 -6.02.
ΔE = 1×(0.00) + 1×(-6.02) − 1×(-1.31) − 1×(0.00) = -4.71 ± 0.1 eV

Tl2O3 + 2 Sc → 2 Tl + Sc2O3
Formation energies (eV): Tl2O3 -4.24; Sc 0.00; Tl 0.00; Sc2O3 -19.93.
ΔE = 2×(0.00) + 1×(-19.93) − 1×(-4.24) − 2×(0.00) = -15.69 ± 0.14 eV

5 Ce2Se3 + 2 IrSe2 → 2 Ir + Ce10Se19
Formation energies (eV): Ce2Se3 -11.25; IrSe2 -1.16; Ir 0.00; Ce10Se19 -58.63.
ΔE = 2×(0.00) + 1×(-58.63) − 5×(-11.25) − 2×(-1.16) = -0.06 ± 1.2 eV

YbF3 + MgF2: no products of lower energy found

CdI2 + LuI3: no products of lower energy found

## LC, L = Ti, Zr and Hf, space group Fm-3m (No. 225) (±1.2 kcal/mol per atom)

compound  a (Å)  volume per formula unit (Å³)  L–C distance (Å)  energy of formation (kcal/mol)
TiC       4.315  20.1                          2.16              -42
ZrC       4.686  25.7                          2.34              -47
HfC       4.634  24.9                          2.32              -51

## LC, L = Si, Ge and Pb, space group P6_3mc (No. 186) (±5 kJ/mol per atom)

| compound | a (Å) | c (Å) | volume per formula unit (Å³) | L–C distance (Å) | energy of formation (kJ/mol) |
| --- | --- | --- | --- | --- | --- |
| SiC | 3.069 | 5.037 | 20.5 | 1.88 | -69 |
| GeC | 3.212 | 5.287 | 23.6 | 1.97 | 53 |
| PbC | 3.694 | 6.049 | 35.7 | 2.26 | 273 |